Crystal structures (computed, ±0.05 eV per atom)

Pm2AlIn
Space group Fm-3m (No. 225), 16 atoms in the conventional cell
Cell: a = 7.455 Å
Pm ×8 at 0.7500 0.2500 0.2500; neighbours 4 In at 3.23 Å, 4 Al at 3.23 Å, 6 Pm at 3.73 Å
Al ×4 at 0.5000 0.0000 0.5000; neighbours 8 Pm at 3.23 Å
In ×4 at 0.5000 0.5000 0.5000; neighbours 8 Pm at 3.23 Å
Volume 103.6 Å³ per formula unit, formation energy -2.06 eV per formula unit
Same arrangement of atoms: Er2PtCu, MgLu2Hg, Pm2CdPb, MgEr2Al

---

AlInSb2
Space group R3m (No. 160), 12 atoms in the conventional cell
Cell: a = 4.451 Å, c = 21.813 Å
Al ×3 at 0.6667 0.3333 0.3329; neighbours 4 Sb at 2.65–2.70 Å
In ×3 at 0.3333 0.6667 0.1673; neighbours 4 Sb at 2.76–2.80 Å
Sb ×3 at 0.0000 0.0000 0.1210; neighbours 1 Al at 2.65 Å, 3 In at 2.76 Å
Sb ×3 at 0.3333 0.6667 0.2955; neighbours 3 Al at 2.70 Å, 1 In at 2.80 Å
Volume 124.7 Å³ per formula unit, formation energy -0.87 eV per formula unit
Same arrangement of atoms: ZnFeS2, CuGaTe2, Hg2TeS, B2CN

---

Sr3Al2In4
Space group Cm (No. 8), 36 atoms in the conventional cell
Cell: a = 11.492 Å, b = 4.938 Å, c = 18.048 Å, β = 106.19 °
Sr ×2 at 0.8889 0.5000 0.0694; neighbours 5 Al at 3.34–3.60 Å, 7 In at 3.37–3.67 Å, 4 Sr at 4.05–4.21 Å
Sr ×2 at 0.0519 0.0000 0.3994; neighbours 8 In at 3.38–3.67 Å, 4 Al at 3.48–3.67 Å, 4 Sr at 4.04–4.19 Å
Sr ×2 at 0.2210 0.5000 0.7348; neighbours 9 In at 3.37–3.67 Å, 3 Al at 3.49–3.66 Å, 4 Sr at 4.04–4.22 Å
Sr ×2 at 0.7800 0.5000 0.2650; neighbours 6 Al at 3.34–3.60 Å, 6 In at 3.37–3.63 Å, 4 Sr at 4.04–4.19 Å
Sr ×2 at 0.9463 0.0000 0.5982; neighbours 9 In at 3.34–3.65 Å, 3 Al at 3.37–3.52 Å, 4 Sr at 4.04–4.22 Å
Sr ×2 at 0.1152 0.5000 0.9329; neighbours 9 In at 3.34–3.68 Å, 3 Al at 3.37–3.51 Å, 4 Sr at 4.05–4.21 Å
Al ×2 at 0.7121 0.0000 0.1352; neighbours 1 Al at 2.72 Å, 3 In at 2.87–2.99 Å, 6 Sr at 3.34–3.60 Å
Al ×2 at 0.8679 0.5000 0.4667; neighbours 4 In at 2.79–2.93 Å, 6 Sr at 3.37–3.67 Å
Al ×2 at 0.0371 0.0000 0.8013; neighbours 4 In at 2.79–2.93 Å, 6 Sr at 3.37–3.66 Å
Al ×2 at 0.9561 0.0000 0.1985; neighbours 1 Al at 2.72 Å, 3 In at 2.87–2.99 Å, 6 Sr at 3.34–3.60 Å
In ×2 at 0.1186 0.5000 0.5323; neighbours 1 Al at 2.79 Å, 3 In at 2.92–3.09 Å, 6 Sr at 3.38–3.62 Å
In ×2 at 0.2878 0.0000 0.8670; neighbours 1 Al at 2.79 Å, 3 In at 2.92–3.09 Å, 6 Sr at 3.37–3.62 Å
In ×2 at 0.5925 0.5000 0.0795; neighbours 3 Al at 2.87–2.99 Å, 1 In at 2.95 Å, 6 Sr at 3.37–3.68 Å
In ×2 at 0.7569 0.0000 0.4078; neighbours 2 Al at 2.85 Å, 2 In at 2.96–3.09 Å, 6 Sr at 3.39–3.63 Å
In ×2 at 0.9264 0.5000 0.7428; neighbours 2 Al at 2.84 Å, 2 In at 2.94–3.09 Å, 6 Sr at 3.39–3.65 Å
In ×2 at 0.0765 0.5000 0.2543; neighbours 3 Al at 2.87–2.99 Å, 1 In at 2.96 Å, 6 Sr at 3.37–3.67 Å
In ×2 at 0.2475 0.0000 0.5901; neighbours 3 In at 2.92–2.94 Å, 1 Al at 2.93 Å, 6 Sr at 3.34–3.67 Å
In ×2 at 0.4169 0.5000 0.9249; neighbours 3 In at 2.92–2.95 Å, 1 Al at 2.93 Å, 6 Sr at 3.34–3.67 Å
Volume 245.9 Å³ per formula unit, formation energy -4.11 eV per formula unit